## Relaxed crystal structure (calculated, from a machine-learned potential, ±0.7 kcal/mol per atom)

### AgCaBiO5
Space group P2_1/c (No. 14), 32 atoms in the conventional cell
Cell: a = 5.744 Å, b = 10.700 Å, c = 8.692 Å, β = 107.27 °
Ca ×4 at 0.0234 0.1069 0.1616
Ag ×4 at 0.5701 0.3794 0.8869
Bi ×4 at 0.5366 0.9042 0.1573
O ×4 at 0.3573 0.9716 0.3223
O ×4 at 0.8086 0.0097 0.3194
O ×4 at 0.7200 0.7635 0.6616
O ×4 at 0.2834 0.4638 0.5101
O ×4 at 0.2461 0.7191 0.5570
Volume 127.5 Å³ per formula unit, formation energy −208 kcal/mol